Crystal structure (computed, from a machine-learned potential, ±1.2 kcal/mol per atom)

### Zn2SiGeN4
Space group P2_1 (No. 4), 16 atoms in the conventional cell
Cell: a = 5.340 Å, b = 5.085 Å, c = 6.350 Å, β = 90.23 °
Zn ×2 at 0.5791 0.0038 0.3723; neighbours 4 N at 2.03–2.06 Å
Zn ×2 at 0.9106 0.5046 0.8793; neighbours 4 N at 2.01–2.06 Å
Si ×2 at 0.5740 0.0037 0.8784; neighbours 4 N at 1.74 Å
Ge ×2 at 0.9248 0.5076 0.3705; neighbours 4 N at 1.83–1.86 Å
N ×2 at 0.9371 0.8697 0.3886; neighbours 2 Ge at 1.83 Å, 2 Zn at 2.01–2.03 Å
N ×2 at 0.5567 0.3473 0.9039; neighbours 2 Si at 1.74 Å, 2 Zn at 2.06 Å
N ×2 at 0.8861 0.9048 0.8593; neighbours 1 Si at 1.75 Å, 1 Ge at 1.85 Å, 2 Zn at 2.04 Å
N ×2 at 0.5919 0.4065 0.3476; neighbours 1 Si at 1.75 Å, 1 Ge at 1.86 Å, 2 Zn at 2.05 Å
Volume 86.2 Å³ per formula unit, formation energy -122 kcal/mol

---

Crystal structures (±0.05 eV/atom)

VF5
Space group Pnma (No. 62), 24 atoms in the conventional cell
Cell: a = 5.156 Å, b = 8.335 Å, c = 7.700 Å
V ×4 at 0.7417 0.2500 0.4333
F ×4 at 0.4679 0.7500 0.0355
F ×4 at 0.5566 0.2500 0.6143
F ×4 at 0.5690 0.7500 0.7095
F ×8 at 0.7332 0.4543 0.3969
Volume 82.7 Å³ per formula unit, formation energy -2.598 eV/atom

CrN2
Space group P1 (No. 1), 12 atoms in the conventional cell
Cell: a = 5.023 Å, b = 5.336 Å, c = 5.379 Å, α = 92.99 °, β = 92.19 °, γ = 108.48 °
Cr ×1 at 0.3859 0.1099 0.9001
Cr ×1 at 0.2567 0.6749 0.1459
Cr ×1 at 0.8640 0.0414 0.4717
Cr ×1 at 0.3110 0.4784 0.6505
N ×1 at 0.4088 0.4115 0.0309
N ×1 at 0.0825 0.4017 0.3817
N ×1 at 0.0146 0.0962 0.7681
N ×1 at 0.5656 0.7234 0.5713
N ×1 at 0.0322 0.8748 0.3208
N ×1 at 0.5210 0.2042 0.6296
N ×1 at 0.1205 0.6968 0.8664
N ×1 at 0.5447 0.9606 0.1642
Volume 34.1 Å³ per formula unit, formation energy 0.511 eV/atom

Ba3Ca
Space group Pm-3m (No. 221), 4 atoms in the conventional cell
Cell: a = 6.152 Å
Ba ×3 at 0.5000 0.0000 0.0000
Ca ×1 at 0.5000 0.5000 0.5000
Volume 232.8 Å³ per formula unit, formation energy 0.033 eV/atom
Same arrangement of atoms: Ba3Pm, Rb3Ag, CoRh3, CrPd3

NaZn2Ta2P3S3O24
Space group P1 (No. 1), 105 atoms in the conventional cell
Cell: a = 8.561 Å, b = 8.569 Å, c = 22.165 Å, α = 90.28 °, β = 90.22 °, γ = 119.87 °
Na: neighbours 5 to 6 O at 2.28–2.78 Å
Ta: neighbours 6 O at 1.86–2.10 Å
Zn: neighbours 6 O at 1.91–2.26 Å
P: neighbours 4 O at 1.47–1.62 Å
S: neighbours 4 O at 1.41–1.53 Å
O: neighbours 0 to 1 P at 1.47–1.62 Å, 0 to 1 Ta at 1.86–2.10 Å, 0 to 1 Na at 2.28–2.78 Å, 0 to 1 S at 1.41–1.53 Å, 0 to 1 Zn at 1.91–2.26 Å
Volume 470.0 Å³ per formula unit, formation energy -2.212 eV/atom

Li5Co2V3O10
Space group P-1 (No. 2), 20 atoms in the conventional cell
Cell: a = 5.059 Å, b = 5.840 Å, c = 6.532 Å, α = 102.95 °, β = 97.63 °, γ = 108.29 °
Li ×2 at 0.7180 0.3994 0.8945
Li ×2 at 0.9015 0.7939 0.2977
Li ×1 at 0.5000 0.5000 0.5000
V ×1 at 0.5000 0.0000 0.5000
V ×2 at 0.6829 0.8745 0.8911
Co ×2 at 0.0860 0.6912 0.6919
O ×2 at 0.7809 0.8581 0.6126
O ×2 at 0.5837 0.9522 0.1895
O ×2 at 0.4249 0.5752 0.8136
O ×2 at 0.9982 0.2241 0.0063
O ×2 at 0.2046 0.6642 0.4058
Volume 174.2 Å³ per formula unit, formation energy -2.230 eV/atom

NaSO4
Space group P-1 (No. 2), 12 atoms in the conventional cell
Cell: a = 4.767 Å, b = 5.559 Å, c = 6.049 Å, α = 101.99 °, β = 103.19 °, γ = 97.41 °
Na ×2 at 0.0342 0.3154 0.2064
S ×2 at 0.6126 0.7811 0.2464
O ×2 at 0.7720 0.8964 0.1087
O ×2 at 0.5789 0.0389 0.4188
O ×2 at 0.2265 0.3545 0.6053
O ×2 at 0.3184 0.6511 0.1254
Volume 75.0 Å³ per formula unit, formation energy -1.634 eV/atom

SmCo3Ga9
Space group C2/m (No. 12), 52 atoms in the conventional cell
Cell: a = 20.823 Å, b = 3.992 Å, c = 12.176 Å, β = 125.03 °
Sm ×4 at 0.4512 0.5000 0.7088
Ga ×4 at 0.5736 0.0000 0.9274
Ga ×4 at 0.4402 0.0000 0.2958
Ga ×4 at 0.2169 0.5000 0.7967
Ga ×4 at 0.2229 0.0000 0.6415
Ga ×4 at 0.0998 0.5000 0.5259
Ga ×4 at 0.3792 0.0000 0.8169
Ga ×2 at 0.5000 0.5000 0.0000
Ga ×2 at 0.0000 0.0000 0.5000
Ga ×4 at 0.6970 0.0000 0.4548
Ga ×4 at 0.6806 0.5000 0.9333
Co ×4 at 0.8740 0.0000 0.3131
Co ×4 at 0.6257 0.5000 0.0639
Co ×4 at 0.7167 0.0000 0.1115
Volume 207.2 Å³ per formula unit, formation energy -0.332 eV/atom

PmPaO4
Space group P4/mmm (No. 123), 6 atoms in the conventional cell
Cell: a = 3.807 Å, c = 5.462 Å
Pm ×1 at 0.0000 0.0000 0.0000
Pa ×1 at 0.5000 0.5000 0.5000
O ×4 at 0.5000 0.0000 0.7344
Volume 79.2 Å³ per formula unit, formation energy -4.049 eV/atom
Same arrangement of atoms: ScPaO4, Na4SeS, EuPaO4, NaHoF4